## Relaxed crystal structures (computed, ±0.05 eV per atom)

### Ho3Ru4Ge13
Space group Pm-3n (No. 223), 40 atoms in the conventional cell
Cell: a = 8.917 Å
Ho ×6 at 0.5000 0.0000 0.2500; neighbours 12 Ge at 3.14–3.18 Å, 4 Ru at 3.15 Å, 2 Ho at 4.46 Å
Ge ×2 at 0.0000 0.0000 0.0000
Ge ×24 at 0.3003 0.8535 0.0000; neighbours 2 Ru at 2.45 Å, 1 Ge at 2.61 Å, 3 Ho at 3.14–3.18 Å
Ru ×8 at 0.2500 0.7500 0.2500; neighbours 6 Ge at 2.45 Å, 3 Ho at 3.15 Å
Volume 354.5 Å³ per formula unit, formation energy -9.51 eV per formula unit

### Co3H16As2O16
Space group C2/m (No. 12), 74 atoms in the conventional cell
Cell: a = 10.220 Å, b = 13.235 Å, c = 4.726 Å, β = 105.24 °
Co ×2 at 0.0000 0.0000 0.5000; neighbours 6 O at 2.03–2.15 Å
Co ×4 at 0.0000 0.6161 0.5000; neighbours 6 O at 2.08–2.10 Å
As ×4 at 0.1835 0.5000 0.1284; neighbours 4 O at 1.68–1.71 Å
H ×8 at 0.3777 0.4180 0.8597; neighbours 1 O at 0.99 Å
H ×8 at 0.9632 0.7858 0.2171; neighbours 1 O at 0.97 Å
H ×8 at 0.6856 0.6307 0.4476; neighbours 1 O at 0.99 Å
H ×8 at 0.8748 0.7034 0.0124; neighbours 1 O at 0.98 Å
O ×4 at 0.9076 0.5000 0.2238; neighbours 1 As at 1.68 Å, 2 Co at 2.08 Å
O ×4 at 0.3496 0.5000 0.1227; neighbours 1 As at 1.71 Å, 1 Co at 2.03 Å
O ×8 at 0.9011 0.7298 0.2128; neighbours 2 H at 0.97 Å, 1 Co at 2.10 Å
O ×8 at 0.1576 0.3914 0.2923; neighbours 1 As at 1.69 Å, 1 Co at 2.10 Å
O ×8 at 0.0979 0.1151 0.3065; neighbours 2 H at 0.99 Å, 1 Co at 2.15 Å
Volume 308.4 Å³ per formula unit, formation energy -46.57 eV per formula unit

### CrN2
Space group P1 (No. 1), 96 atoms in the conventional cell
Cell: a = 7.489 Å, b = 12.846 Å, c = 13.771 Å, α = 86.92 °, β = 74.58 °, γ = 78.44 °
Cr: neighbours 4 to 6 N at 1.56–2.61 Å, 0 to 3 Cr at 2.49–2.61 Å
N: neighbours 0 to 2 N at 1.10–1.40 Å, 0 to 5 Cr at 1.56–2.61 Å
Volume 39.1 Å³ per formula unit, formation energy 0.79 eV per formula unit

### Cd2Cl4O5
Space group P-1 (No. 2), 44 atoms in the conventional cell
Cell: a = 7.671 Å, b = 10.972 Å, c = 11.565 Å, α = 72.21 °, β = 89.63 °, γ = 89.60 °
Cd ×2 at 0.2489 0.9973 0.4970; neighbours 6 Cl at 2.61–2.65 Å
Cd ×2 at 0.2507 0.4971 0.9970; neighbours 6 Cl at 2.61–2.65 Å
Cd ×2 at 0.0028 0.7488 0.7491; neighbours 6 Cl at 2.62 Å
Cd ×2 at 0.4967 0.2495 0.2496; neighbours 6 Cl at 2.62 Å
Cl ×2 at 0.2551 0.7483 0.5951; neighbours 3 Cd at 2.62 Å
Cl ×2 at 0.2474 0.2483 0.0959; neighbours 3 Cd at 2.62 Å
Cl ×2 at 0.2457 0.2489 0.4053; neighbours 3 Cd at 2.62–2.64 Å
Cl ×2 at 0.2507 0.7486 0.9048; neighbours 3 Cd at 2.62 Å
Cl ×2 at 0.9996 0.4988 0.8449; neighbours 3 Cd at 2.61–2.65 Å
Cl ×2 at 0.5030 0.9994 0.3450; neighbours 3 Cd at 2.61–2.65 Å
Cl ×2 at 0.0034 0.9990 0.6558; neighbours 3 Cd at 2.62 Å
Cl ×2 at 0.4931 0.4996 0.1558; neighbours 3 Cd at 2.63 Å
O ×2 at 0.3146 0.1551 0.8397; neighbours 2 O at 1.26 Å
O ×2 at 0.1938 0.6583 0.3361; neighbours 2 O at 1.27 Å
O ×2 at 0.0767 0.8811 0.0982; neighbours 1 O at 1.21 Å
O ×2 at 0.4192 0.3849 0.5932; neighbours 1 O at 1.21 Å
O ×2 at 0.8115 0.0382 0.9264; neighbours 1 O at 1.21 Å
O ×2 at 0.7005 0.5390 0.4270; neighbours 1 O at 1.21 Å
O ×2 at 0.9532 0.3469 0.6108; neighbours 1 O at 1.27 Å
O ×2 at 0.5424 0.8542 0.1050; neighbours 1 O at 1.26 Å
O ×2 at 0.2352 0.2618 0.8143; neighbours 1 O at 1.27 Å
O ×2 at 0.2759 0.7631 0.3128; neighbours 1 O at 1.27 Å
Volume 231.7 Å³ per formula unit, formation energy -6.84 eV per formula unit